Mixtures of solids and their lowest-energy products at 0 K (calculated, from a machine-learned potential)

2 EuBr3 + Sm -> 2 EuBr2 + SmBr2   -140 ± 4 kcal/mol
MgS + Np2S5: no products of lower energy found
SbBr3 + Os: no products of lower energy found
NdBr3 + Tl: no products of lower energy found

---

2 EuBr3 + Ga ⟶ 2 EuBr2 + GaBr2
Formation energies (kcal/mol): EuBr3 −175; Ga 0; EuBr2 −167; GaBr2 −62.
ΔE = 2×(−167) + 1×(−62) − 2×(−175) − 1×(0) = −46 ± 4 kcal/mol

3 OsBr4 + 4 Eu ⟶ 3 Os + 4 EuBr3
Formation energies (kcal/mol): OsBr4 −14.3; Eu 0.0; Os 0.0; EuBr3 −175.4.
ΔE = 3×(0.0) + 4×(−175.4) − 3×(−14.3) − 4×(0.0) ≈ −659 ± 9 kcal/mol

P2Se5 + 5 Zn ⟶ 2 P + 5 ZnSe
Formation energies (kcal/mol): P2Se5 −6.2; Zn 0.0; P 0.0; ZnSe −42.6.
ΔE = 2×(0.0) + 5×(−42.6) − 1×(−6.2) − 5×(0.0) ≈ −207 ± 11 kcal/mol

HgO + PdO: no products of lower energy found

Lu2S3 + Ru: no products of lower energy found

PF5 + Cu: no products of lower energy found